## Mixtures of solids and their lowest-energy products at 0 K (calculated, machine-learned potential)

RuTe2 + Dy2Te3: no products of lower energy found

EuN + Zn3N2: no products of lower energy found

TcS2 + ReS2: no products of lower energy found

3 AgCl + Er -> 3 Ag + ErCl3
Formation energies (kcal/mol): AgCl -30.5; Er 0.0; Ag 0.0; ErCl3 -231.8.
ΔE = 3×(0.0) + 1×(-231.8) − 3×(-30.5) − 1×(0.0) ≈ -140 ± 3 kcal/mol

BeF2 + SiF4: no products of lower energy found

PdF4 + XeF4: no products of lower energy found

Cr2O3 + Sn: no products of lower energy found

AlF3 + MoF6: no products of lower energy found


RuTe2 + MgTe: no products of lower energy found
PBr5 + CuBr2: no products of lower energy found
TaI5 + BeI2: no products of lower energy found
GaI3 + YI3: no products of lower energy found


## RuTeSe polymorphs (±0.5 kcal/mol)

A) R3m, 64.7 Å³ per formula unit, energy above the lowest 27.5 kcal/mol
   Te: 3 Ru at 2.67 Å
   Ru: 3 Se at 2.48 Å, 3 Te at 2.67 Å
   Se: 3 Ru at 2.48 Å

B) P2_13, 58.1 Å³ per formula unit, energy above the lowest 0.0 kcal/mol
   Te: 3 Ru at 2.59 Å, 1 Se at 2.62 Å
   Ru: 3 Se at 2.52 Å, 3 Te at 2.59 Å
   Se: 3 Ru at 2.52 Å, 1 Te at 2.62 Å


## Isostructural TiRu2X, X = Si, Ge and Sn, Fm-3m (No. 225) (±0.05 eV per atom)

- TiRu2Si: a 5.947 Å, volume per formula unit 52.6 Å³, formation energy from the elements -3.54 eV per formula unit
- TiRu2Ge: a 6.023 Å, volume per formula unit 54.6 Å³, formation energy from the elements -2.98 eV per formula unit
- TiRu2Sn: a 6.225 Å, volume per formula unit 60.3 Å³, formation energy from the elements -2.65 eV per formula unit


## Relaxed crystal structures (±0.05 eV/atom)

VRu
Space group Pm-3m (No. 221), 2 atoms in the conventional cell
Cell: a = 2.993 Å
V ×1 at 0.5000 0.5000 0.5000
Ru ×1 at 0.0000 0.0000 0.0000
Volume 26.8 Å³ per formula unit, formation energy -0.279 eV/atom
Same arrangement of atoms: HfOs, AgIn, HfCo, MgZr

Pb5As3ClO9
Space group P6_3 (No. 173), 36 atoms in the conventional cell
Cell: a = 10.339 Å, c = 7.306 Å
As ×6 at 0.6627 0.9664 0.7483
Pb ×6 at 0.3569 0.0389 0.7422
Pb ×2 at 0.6667 0.3333 0.0894
Pb ×2 at 0.0000 0.0000 0.4466
Cl ×2 at 0.3333 0.6667 0.2324
O ×6 at 0.8623 0.0631 0.7259
O ×6 at 0.8666 0.2708 0.0353
O ×6 at 0.3548 0.1814 0.3790
Volume 338.1 Å³ per formula unit, formation energy -1.242 eV/atom

HoRh2In
Space group Fm-3m (No. 225), 16 atoms in the conventional cell
Cell: a = 6.525 Å
Ho ×4 at 0.0000 0.0000 0.0000
In ×4 at 0.5000 0.5000 0.5000
Rh ×8 at 0.7500 0.2500 0.2500
Volume 69.5 Å³ per formula unit, formation energy -0.852 eV/atom
Same arrangement of atoms: TbPt2Cd, DyTmRh2, PaMn2Ga, EuPd2Bi


## Relaxed crystal structure (±5 kJ/mol per atom)

### V4Ru
Space group Fmmm (No. 69), 20 atoms in the conventional cell
Cell: a = 2.993 Å, b = 4.378 Å, c = 20.655 Å
V ×8 at 0.5000 0.0000 0.9008
V ×8 at 0.0000 0.0000 0.8007
Ru ×4 at 0.5000 0.0000 0.5000
Volume 67.7 Å³ per formula unit, formation energy -54 kJ/mol